## Reactions of KF with fluorides of the 3d metals (computed, ±4 kJ/mol)

- Sc: reaction ScF3 + KF ⟶ KScF4, reaction energy per formula unit formed -41 kJ/mol
- Cr: reaction CrF3 + KF ⟶ KCrF4, reaction energy per formula unit formed -59 kJ/mol
- Fe: reaction FeF3 + KF ⟶ KFeF4, reaction energy per formula unit formed -63 kJ/mol
- Co: reaction CoF3 + KF ⟶ KCoF4, reaction energy per formula unit formed -72 kJ/mol

* * *

## Relaxed crystal structures (±0.03 eV/atom)

LiMn2O3F
Space group Pna2_1 (No. 33), 28 atoms in the conventional cell
Cell: a = 10.133 Å, b = 4.841 Å, c = 5.655 Å
Li ×4 at 0.4138 0.9733 0.7542; neighbours 3 O at 1.82–1.98 Å, 1 F at 1.83 Å
Mn ×4 at 0.9888 0.9785 0.0079; neighbours 5 O at 1.89–2.14 Å, 1 F at 2.25 Å
Mn ×4 at 0.2673 0.0472 0.2432; neighbours 4 O at 1.94–2.04 Å, 2 F at 2.06–2.16 Å
O ×4 at 0.5724 0.7352 0.7500; neighbours 3 Mn at 1.94–1.98 Å, 1 Li at 1.98 Å
O ×4 at 0.3211 0.7883 0.9927; neighbours 1 Li at 1.87 Å, 3 Mn at 1.97–2.14 Å
O ×4 at 0.0993 0.8478 0.2543; neighbours 1 Li at 1.82 Å, 3 Mn at 1.89–1.96 Å
F ×4 at 0.3468 0.7916 0.4977; neighbours 1 Li at 1.83 Å, 3 Mn at 2.06–2.25 Å
Volume 69.4 Å³ per formula unit, formation energy -2.273 eV/atom

CaAl2F8
Space group C2/c (No. 15), 44 atoms in the conventional cell
Cell: a = 6.664 Å, b = 10.783 Å, c = 7.430 Å, β = 91.85 °
Ca ×4 at 0.0000 0.5347 0.2500; neighbours 8 F at 2.18–2.55 Å
Al ×4 at 0.0000 0.8711 0.2500; neighbours 6 F at 1.71–1.92 Å
Al ×4 at 0.7500 0.7500 0.5000; neighbours 6 F at 1.79–1.85 Å
F ×8 at 0.3087 0.4746 0.2128; neighbours 1 Al at 1.71 Å, 1 Ca at 2.18 Å
F ×8 at 0.8076 0.7387 0.2586; neighbours 2 Al at 1.85–1.92 Å, 1 Ca at 2.55 Å
F ×8 at 0.0373 0.1487 0.5106; neighbours 2 Al at 1.79–1.82 Å
F ×8 at 0.0800 0.3782 0.4673; neighbours 1 Al at 1.80 Å, 2 Ca at 2.38 Å
Volume 133.4 Å³ per formula unit, formation energy -3.942 eV/atom

* * *

## Average Li voltages between lowest structures, 0 K (±0.14 V)

| composition without Li | step | Li per unit of it | voltage against Li metal (V) |
| --- | --- | --- | --- |
| CrF4 | CrF4 to LiCrF4 | 0 to 1 | 5.82 |
| CrF6 | CrF6 to Li2CrF6 | 0 to 2 | 6.78 |
| CrF6 | Li2CrF6 to Li3CrF6 | 2 to 3 | 5.61 |
| CrF6 | Li3CrF6 to Li4CrF6 | 3 to 4 | 1.82 |
| Cs2CrF6 | Cs2CrF6 to Cs2LiCrF6 | 0 to 1 | 5.03 |
| CuF3 | LiCu2F6 to LiCuF3 | 0.5 to 1 | 6.17 |
| CuF4 | LiCuF4 to Li2CuF4 | 1 to 2 | 6.14 |
| CuF8 | Li5CuF8 to Li6CuF8 | 5 to 6 | 5.43 |

* * *

## Reactions of AlF3 with fluorides of the alkali metals (±0.07 eV)

element  reaction                energy per formula unit of product (eV)  change in volume (%)
Li       3 LiF + AlF3 = Li3AlF6  -0.28                                    6.1
Na       3 NaF + AlF3 = Na3AlF6  -0.85                                    -0.3
K        3 KF + AlF3 = K3AlF6    -1.35                                    -3.3
Rb       3 RbF + AlF3 = Rb3AlF6  -1.35                                    -1.7
Cs       3 CsF + AlF3 = Cs3AlF6  -1.47                                    -3.5